Relaxed crystal structure (calculated, ±3 kJ/mol per atom)

V2SO8
Space group P2_1/c (No. 14), 44 atoms in the conventional cell
Cell: a = 9.451 Å, b = 6.106 Å, c = 11.860 Å, β = 123.85 °
V ×4 at 0.1476 0.6950 0.9277; neighbours 5 O at 1.57–1.99 Å
V ×4 at 0.6399 0.6895 0.4645; neighbours 5 O at 1.60–2.16 Å
S ×4 at 0.7285 0.1451 0.7838; neighbours 4 O at 1.44–1.49 Å
O ×4 at 0.2480 0.0831 0.5122; neighbours 2 V at 1.67–1.93 Å
O ×4 at 0.7891 0.0394 0.0637; neighbours 2 V at 1.71–1.86 Å
O ×4 at 0.2043 0.9007 0.2983; neighbours 1 S at 1.45 Å, 1 V at 1.98 Å
O ×4 at 0.1427 0.7369 0.0922; neighbours 1 S at 1.47 Å, 1 V at 1.99 Å
O ×4 at 0.4218 0.7066 0.2905; neighbours 1 S at 1.49 Å, 1 V at 1.94 Å
O ×4 at 0.5610 0.7246 0.5521; neighbours 1 V at 1.60 Å
O ×4 at 0.9491 0.6830 0.8256; neighbours 1 V at 1.57 Å
O ×4 at 0.6835 0.5598 0.3167; neighbours 1 S at 1.44 Å, 1 V at 2.16 Å
Volume 142.1 Å³ per formula unit, formation energy -2086 kJ/mol

Relaxed crystal structures (±0.7 kcal/mol per atom)

K3NaCr2O8
Space group C2/c (No. 15), 56 atoms in the conventional cell
Cell: a = 10.022 Å, b = 5.812 Å, c = 14.937 Å, β = 90.39 °
K ×8 at 0.6722 0.9777 0.4146; neighbours 9 O at 2.60–3.01 Å
K ×4 at 0.5000 0.4408 0.2500; neighbours 10 O at 2.75–3.33 Å
Na ×4 at 0.0000 0.0000 0.0000; neighbours 6 O at 2.33–2.38 Å
Cr ×8 at 0.6625 0.9819 0.1360; neighbours 4 O at 1.63–1.66 Å
O ×8 at 0.6733 0.0417 0.2425; neighbours 1 Cr at 1.63 Å, 3 K at 2.60–3.33 Å
O ×8 at 0.5817 0.1933 0.0844; neighbours 1 Cr at 1.66 Å, 1 Na at 2.33 Å, 4 K at 2.84–2.98 Å
O ×8 at 0.5814 0.7382 0.1182; neighbours 1 Cr at 1.65 Å, 1 Na at 2.38 Å, 3 K at 2.75–2.94 Å
O ×8 at 0.8130 0.9631 0.0915; neighbours 1 Cr at 1.66 Å, 1 Na at 2.34 Å, 4 K at 2.83–3.01 Å
Volume 217.5 Å³ per formula unit, formation energy -665 kcal/mol

Ag2MgO4
Space group P1 (No. 1), 42 atoms in the conventional cell
Cell: a = 5.696 Å, b = 6.235 Å, c = 15.115 Å, α = 81.47 °, β = 88.45 °, γ = 64.26 °
Mg ×1 at 0.6741 0.6672 0.0275; neighbours 7 O at 2.07–2.53 Å
Mg ×1 at 0.9984 0.9926 0.3758; neighbours 8 O at 2.15–2.45 Å
Mg ×1 at 0.0074 0.0019 0.9978; neighbours 6 O at 2.01–2.32 Å
Mg ×1 at 0.3260 0.3500 0.6945; neighbours 7 O at 2.14–2.52 Å
Mg ×1 at 0.6676 0.6586 0.3054; neighbours 7 O at 2.15–2.56 Å
Mg ×1 at 0.9825 0.0222 0.6303; neighbours 7 O at 2.20–2.42 Å
Ag ×1 at 0.2126 0.1381 0.1718; neighbours 4 O at 1.96–2.02 Å
Ag ×1 at 0.2181 0.6540 0.1657; neighbours 4 O at 1.97–2.02 Å
Ag ×1 at 0.4929 0.5024 0.4990; neighbours 4 O at 1.99–2.00 Å
Ag ×1 at 0.7157 0.1686 0.1665; neighbours 4 O at 1.94–2.04 Å
Ag ×1 at 0.3571 0.3128 0.3332; neighbours 4 O at 1.97–2.04 Å
Ag ×1 at 0.4915 0.0024 0.4994; neighbours 4 O at 1.98 Å
Ag ×1 at 0.7832 0.8644 0.8274; neighbours 4 O at 1.96–1.99 Å
Ag ×1 at 0.9928 0.5023 0.4985; neighbours 4 O at 1.98 Å
Ag ×1 at 0.2928 0.8240 0.8352; neighbours 4 O at 1.94–2.04 Å
Ag ×1 at 0.6327 0.6910 0.6652; neighbours 5 O at 1.96–2.69 Å
Ag ×1 at 0.7882 0.3475 0.8312; neighbours 4 O at 1.97–2.00 Å
Ag ×1 at 0.3608 0.2962 0.9895; neighbours 6 O at 2.03–2.62 Å
O ×1 at 0.7760 0.3011 0.0484; neighbours 2 Ag at 1.94–2.56 Å, 2 Mg at 2.01–2.07 Å
O ×1 at 0.2590 0.8444 0.2522; neighbours 2 Ag at 1.96 Å, 2 Mg at 2.21–2.39 Å
O ×1 at 0.3394 0.9925 0.0586; neighbours 2 Ag at 2.02–2.07 Å, 2 Mg at 2.10–2.20 Å
O ×1 at 0.8518 0.8524 0.1235; neighbours 2 Ag at 1.97 Å, 2 Mg at 2.32–2.46 Å
O ×1 at 0.5978 0.4995 0.1926; neighbours 2 Ag at 1.97 Å, 1 Mg at 2.22 Å
O ×1 at 0.0468 0.5944 0.3702; neighbours 2 Ag at 1.99–2.02 Å, 2 Mg at 2.24–2.39 Å
O ×1 at 0.0676 0.2726 0.2819; neighbours 2 Ag at 1.97 Å, 2 Mg at 2.25–2.56 Å
O ×1 at 0.1395 0.4496 0.0907; neighbours 3 Ag at 2.02–2.03 Å, 1 Mg at 2.53 Å
O ×1 at 0.6427 0.3596 0.3885; neighbours 2 Ag at 2.00 Å, 2 Mg at 2.15–2.34 Å
O ×1 at 0.5554 0.1996 0.5799; neighbours 2 Ag at 1.99 Å, 2 Mg at 2.21–2.29 Å
O ×1 at 0.6624 0.0273 0.2922; neighbours 2 Ag at 2.04 Å, 2 Mg at 2.24–2.27 Å
O ×1 at 0.1048 0.1524 0.4999; neighbours 2 Ag at 1.98 Å, 2 Mg at 2.23–2.45 Å
O ×1 at 0.8777 0.8519 0.4981; neighbours 2 Ag at 1.98 Å, 1 Mg at 2.15 Å
O ×1 at 0.3242 0.9768 0.7090; neighbours 2 Ag at 2.04–2.07 Å, 2 Mg at 2.20–2.31 Å
O ×1 at 0.3458 0.6473 0.6081; neighbours 2 Ag at 1.99–2.01 Å, 2 Mg at 2.15–2.42 Å
O ×1 at 0.4275 0.8065 0.4184; neighbours 2 Ag at 1.99 Å, 2 Mg at 2.21–2.27 Å
O ×1 at 0.8282 0.5681 0.9062; neighbours 2 Ag at 1.96–2.00 Å, 1 Mg at 2.07 Å
O ×1 at 0.9253 0.7254 0.7167; neighbours 2 Ag at 1.96–1.99 Å, 2 Mg at 2.24–2.52 Å
O ×1 at 0.9406 0.4109 0.6261; neighbours 2 Ag at 1.98–2.02 Å, 2 Mg at 2.31–2.32 Å
O ×1 at 0.4135 0.5098 0.7976; neighbours 3 Ag at 1.94–2.69 Å, 1 Mg at 2.14 Å
O ×1 at 0.1463 0.1352 0.8805; neighbours 3 Ag at 1.97–2.62 Å, 1 Mg at 2.13 Å
O ×1 at 0.7454 0.1547 0.7451; neighbours 2 Ag at 1.97 Å, 2 Mg at 2.20–2.25 Å
O ×1 at 0.6872 0.0018 0.9411; neighbours 2 Ag at 1.99–2.17 Å, 2 Mg at 2.04–2.32 Å
O ×1 at 0.3009 0.6699 0.9616; neighbours 2 Ag at 2.00–2.18 Å, 2 Mg at 2.16–2.36 Å
Volume 79.6 Å³ per formula unit, formation energy -120 kcal/mol